Relaxed crystal structures (computed, machine-learned potential, ±0.05 eV/atom)

### NdAuCd
Space group P-62m (No. 189), 9 atoms in the conventional cell
Cell: a = 7.752 Å, c = 4.016 Å
Nd ×3 at 0.5931 0.0000 0.5000; neighbours 5 Au at 3.09–3.15 Å, 6 Cd at 3.30–3.41 Å, 6 Nd at 4.02–4.07 Å
Cd ×3 at 0.2555 0.0000 0.0000; neighbours 4 Au at 2.82–2.93 Å, 6 Nd at 3.30–3.41 Å, 2 Cd at 3.43 Å
Au ×2 at 0.3333 0.6667 0.0000; neighbours 3 Cd at 2.93 Å, 6 Nd at 3.09 Å
Au ×1 at 0.0000 0.0000 0.5000; neighbours 6 Cd at 2.82 Å, 3 Nd at 3.15 Å
Volume 69.7 Å³ per formula unit, formation energy -0.668 eV/atom
Same arrangement of atoms: TmPtIn, CaPdPb, HfNiAl, HoAuIn

---

### Nd2Au2Cd
Space group P4/mbm (No. 127), 10 atoms in the conventional cell
Cell: a = 7.924 Å, c = 3.876 Å
Nd ×4 at 0.1717 0.6717 0.5000; neighbours 6 Au at 2.96–3.09 Å, 4 Cd at 3.52 Å, 7 Nd at 3.85–4.15 Å
Cd ×2 at 0.0000 0.0000 0.0000; neighbours 4 Au at 3.12 Å, 8 Nd at 3.52 Å
Au ×4 at 0.6281 0.1281 0.0000; neighbours 1 Au at 2.87 Å, 6 Nd at 2.96–3.09 Å, 2 Cd at 3.12 Å
Volume 121.7 Å³ per formula unit, formation energy -0.710 eV/atom
Same arrangement of atoms: Nd2Pd2Cd, Nd2Pd2In, MgHo2Ni2, Tb2Au2Sn

---

### CdAuO2
Space group Cmmm (No. 65), 16 atoms in the conventional cell
Cell: a = 6.139 Å, b = 11.641 Å, c = 3.108 Å
Cd ×4 at 0.7500 0.2500 0.0000; neighbours 6 O at 2.26–2.34 Å
Au ×2 at 0.0000 0.5000 0.5000; neighbours 2 O at 2.07 Å
Au ×2 at 0.0000 0.0000 0.5000; neighbours 4 O at 2.00 Å
O ×4 at 0.5000 0.1776 0.5000; neighbours 1 Au at 2.07 Å, 4 Cd at 2.34 Å
O ×4 at 0.5000 0.3919 0.0000; neighbours 2 Au at 2.00 Å, 2 Cd at 2.26 Å
Volume 55.5 Å³ per formula unit, formation energy -0.664 eV/atom